Crystal structures (calculated, ±0.05 eV per atom)

### KIn4
Space group I4/mmm (No. 139), 10 atoms in the conventional cell
Cell: a = 4.781 Å, c = 12.567 Å
K ×2 at 0.0000 0.0000 0.0000; neighbours 16 In at 3.66–3.95 Å, 4 K at 4.78 Å
In ×4 at 0.5000 0.0000 0.2500; neighbours 8 In at 2.96–3.38 Å, 4 K at 3.95 Å
In ×4 at 0.0000 0.0000 0.3883; neighbours 5 In at 2.81–2.96 Å, 4 K at 3.66 Å
Volume 143.6 Å³ per formula unit, formation energy -0.86 eV per formula unit
Same arrangement of atoms: PrAl4, RbIn4, SmAl4, NdAl4

### K3In
Space group I4/mmm (No. 139), 8 atoms in the conventional cell
Cell: a = 5.757 Å, c = 11.102 Å
K ×4 at 0.5000 0.0000 0.7500; neighbours 4 In at 4.00 Å, 8 K at 4.00–4.07 Å
K ×2 at 0.5000 0.5000 0.0000; neighbours 8 K at 4.00 Å, 4 In at 4.07 Å
In ×2 at 0.5000 0.5000 0.5000; neighbours 12 K at 4.00–4.07 Å
Volume 184.0 Å³ per formula unit, formation energy 0.27 eV per formula unit
Same arrangement of atoms: Sm3Tm, IrPd3, Tb3Er, Pd3Cd

### KLaInNbO6
Space group F-43m (No. 216), 40 atoms in the conventional cell
Cell: a = 8.107 Å
K ×4 at 0.2500 0.2500 0.2500; neighbours 12 O at 2.87 Å
La ×4 at 0.7500 0.7500 0.7500; neighbours 12 O at 2.87 Å
Nb ×4 at 0.0000 0.5000 0.0000; neighbours 6 O at 1.96 Å
In ×4 at 0.0000 0.0000 0.0000; neighbours 6 O at 2.10 Å
O ×24 at 0.7586 0.5000 0.0000; neighbours 1 Nb at 1.96 Å, 1 In at 2.10 Å, 2 K at 2.87 Å, 2 La at 2.87 Å
Volume 133.2 Å³ per formula unit, formation energy -27.24 eV per formula unit
Same arrangement of atoms: BaSrNdWO6, KLaHfSnO6, BaCaNiBiO6, BaSrTbBiO6

### K2LiInMo3O12
Space group P2_1 (No. 4), 38 atoms in the conventional cell
Cell: a = 6.999 Å, b = 9.161 Å, c = 9.986 Å, β = 106.68 °
K ×2 at 0.8410 0.5049 0.2020; neighbours 8 O at 2.64–3.14 Å
K ×2 at 0.5209 0.9796 0.5751; neighbours 6 O at 2.63–3.07 Å
Li ×2 at 0.0560 0.3557 0.8734; neighbours 5 O at 1.97–2.23 Å
In ×2 at 0.2822 0.5979 0.7347; neighbours 6 O at 2.12–2.15 Å
Mo ×2 at 0.1926 0.1702 0.1892; neighbours 4 O at 1.73–1.81 Å
Mo ×2 at 0.4266 0.7857 0.0801; neighbours 4 O at 1.73–1.80 Å
Mo ×2 at 0.0469 0.2893 0.5402; neighbours 4 O at 1.73–1.81 Å
O ×2 at 0.1645 0.3423 0.2522; neighbours 1 Mo at 1.73 Å, 2 K at 2.64–2.69 Å
O ×2 at 0.1780 0.1923 0.0130; neighbours 1 Mo at 1.74 Å, 1 Li at 2.06 Å, 1 K at 2.72 Å
O ×2 at 0.9837 0.0642 0.2057; neighbours 1 Mo at 1.80 Å, 1 Li at 2.06 Å, 1 In at 2.13 Å
O ×2 at 0.4309 0.1041 0.2957; neighbours 1 Mo at 1.81 Å, 1 In at 2.12 Å, 1 K at 2.91 Å
O ×2 at 0.4674 0.6250 0.1757; neighbours 1 Mo at 1.73 Å, 2 K at 2.78–2.80 Å
O ×2 at 0.2137 0.8749 0.0955; neighbours 1 Mo at 1.74 Å, 1 Li at 2.01 Å, 1 K at 3.12 Å
O ×2 at 0.3819 0.7526 0.8972; neighbours 1 Mo at 1.79 Å, 1 In at 2.12 Å, 1 K at 2.81 Å
O ×2 at 0.6386 0.9042 0.1413; neighbours 1 Mo at 1.80 Å, 1 In at 2.14 Å, 1 Li at 2.23 Å
O ×2 at 0.2053 0.1502 0.5244; neighbours 1 Mo at 1.73 Å, 2 K at 2.63–3.14 Å
O ×2 at 0.9804 0.2551 0.6919; neighbours 1 Mo at 1.74 Å, 1 Li at 1.97 Å, 1 K at 2.68 Å
O ×2 at 0.1758 0.4616 0.5531; neighbours 1 Mo at 1.80 Å, 1 In at 2.15 Å, 1 K at 2.78 Å
O ×2 at 0.8222 0.2864 0.3942; neighbours 1 Mo at 1.81 Å, 1 In at 2.15 Å, 2 K at 2.80–3.07 Å
Volume 306.7 Å³ per formula unit, formation energy -40.57 eV per formula unit

### KMgInMo3O12
Space group R32 (No. 155), 108 atoms in the conventional cell
Cell: a = 9.480 Å, c = 24.376 Å
K ×6 at 0.3333 0.6667 0.4140; neighbours 6 O at 2.74 Å
Mg ×6 at 0.0000 0.0000 0.3935; neighbours 6 O at 2.05–2.08 Å
In ×6 at 0.3333 0.6667 0.5587; neighbours 6 O at 2.12 Å
Mo ×9 at 0.6218 0.9552 0.6667; neighbours 4 O at 1.75–1.77 Å
Mo ×9 at 0.7192 0.7192 0.5000; neighbours 4 O at 1.74–1.78 Å
O ×18 at 0.8149 0.9772 0.6579; neighbours 1 Mo at 1.75 Å, 1 Mg at 2.08 Å, 1 K at 2.74 Å
O ×18 at 0.8315 0.8143 0.5585; neighbours 1 Mo at 1.74 Å, 1 Mg at 2.05 Å
O ×18 at 0.3008 0.8229 0.5038; neighbours 1 Mo at 1.78 Å, 1 In at 2.13 Å, 1 K at 2.75 Å
O ×18 at 0.4993 0.8663 0.6077; neighbours 1 Mo at 1.77 Å, 1 In at 2.12 Å
Volume 316.2 Å³ per formula unit, formation energy -39.27 eV per formula unit

### K5InMo4O16
Space group C2/c (No. 15), 104 atoms in the conventional cell
Cell: a = 14.509 Å, b = 12.018 Å, c = 10.432 Å, β = 113.81 °
K ×4 at 0.0000 0.3919 0.7500; neighbours 10 O at 2.86–3.26 Å
K ×8 at 0.2944 0.6275 0.4295; neighbours 9 O at 2.56–3.49 Å
K ×8 at 0.7795 0.5994 0.4352; neighbours 8 O at 2.66–3.12 Å
In ×4 at 0.0000 0.8857 0.7500; neighbours 6 O at 2.13–2.19 Å
Mo ×8 at 0.1033 0.6340 0.6584; neighbours 4 O at 1.74–1.83 Å
Mo ×8 at 0.0886 0.1338 0.6349; neighbours 4 O at 1.72–1.80 Å
O ×8 at 0.9779 0.5937 0.5794; neighbours 1 Mo at 1.74 Å, 2 K at 2.66–2.95 Å
O ×8 at 0.1703 0.5337 0.7858; neighbours 1 Mo at 1.77 Å, 4 K at 2.66–3.12 Å
O ×8 at 0.1548 0.6324 0.5328; neighbours 1 Mo at 1.75 Å, 4 K at 2.65–2.96 Å
O ×8 at 0.1074 0.7725 0.7336; neighbours 1 Mo at 1.83 Å, 1 In at 2.13 Å, 2 K at 2.89–2.96 Å
O ×8 at 0.9706 0.1859 0.6008; neighbours 1 Mo at 1.72 Å, 2 K at 2.56–2.86 Å
O ×8 at 0.0951 0.0995 0.4704; neighbours 1 Mo at 1.80 Å, 1 In at 2.16 Å, 2 K at 2.84–3.12 Å
O ×8 at 0.6070 0.5083 0.7366; neighbours 1 Mo at 1.80 Å, 1 In at 2.19 Å, 3 K at 2.84–3.49 Å
O ×8 at 0.1753 0.2380 0.7201; neighbours 1 Mo at 1.74 Å, 3 K at 2.70–3.26 Å
Volume 416.1 Å³ per formula unit, formation energy -56.35 eV per formula unit